# Crystal structures (calculated, from a machine-learned potential, ±1.2 kcal/mol per atom)

KMnPO4
Space group P-1 (No. 2), 28 atoms in the conventional cell
Cell: a = 5.455 Å, b = 8.592 Å, c = 8.796 Å, α = 87.42 °, β = 89.09 °, γ = 87.65 °
K ×2 at 0.7636 0.9985 0.6807; neighbours 8 O at 2.66–3.13 Å
K ×2 at 0.7845 0.4945 0.8310; neighbours 8 O at 2.64–3.49 Å
Mn ×2 at 0.7221 0.8243 0.1067; neighbours 4 O at 2.02–2.04 Å
Mn ×2 at 0.6837 0.3458 0.4183; neighbours 5 O at 2.05–2.45 Å
P ×2 at 0.7701 0.2015 0.0928; neighbours 4 O at 1.53 Å
P ×2 at 0.7846 0.7031 0.4464; neighbours 4 O at 1.53–1.55 Å
O ×2 at 0.2467 0.9571 0.8214; neighbours 1 P at 1.53 Å, 1 Mn at 2.02 Å, 2 K at 2.93–3.09 Å
O ×2 at 0.9956 0.2207 0.4862; neighbours 1 P at 1.53 Å, 1 Mn at 2.06 Å, 2 K at 2.72–2.83 Å
O ×2 at 0.3504 0.6693 0.8126; neighbours 1 P at 1.54 Å, 1 Mn at 2.05 Å, 3 K at 2.75–3.49 Å
O ×2 at 0.7331 0.5475 0.5352; neighbours 1 P at 1.55 Å, 2 Mn at 2.08–2.45 Å, 1 K at 2.64 Å
O ×2 at 0.9579 0.7614 0.9363; neighbours 1 P at 1.55 Å, 1 Mn at 2.04 Å, 3 K at 2.72–3.23 Å
O ×2 at 0.6403 0.2004 0.9381; neighbours 1 P at 1.54 Å, 1 Mn at 2.04 Å, 2 K at 2.80–2.97 Å
O ×2 at 0.1688 0.3288 0.7223; neighbours 1 P at 1.54 Å, 1 Mn at 2.03 Å, 1 K at 2.67 Å
O ×2 at 0.4476 0.1923 0.5336; neighbours 1 P at 1.54 Å, 1 Mn at 2.10 Å, 2 K at 2.66–2.84 Å
Volume 102.9 Å³ per formula unit, formation energy -410 kcal/mol

Na2CaPO4F
Space group Cm (No. 8), 90 atoms in the conventional cell
Cell: a = 12.227 Å, b = 6.989 Å, c = 14.033 Å, β = 108.05 °
Na ×4 at 0.3103 0.2667 0.2042; neighbours 4 O at 2.27–2.46 Å, 2 F at 2.27–2.38 Å
Na ×4 at 0.5423 0.2488 0.4139; neighbours 2 F at 2.33–2.61 Å, 5 O at 2.34–3.00 Å
Na ×4 at 0.4583 0.2452 0.6157; neighbours 5 O at 2.27–2.96 Å, 2 F at 2.37–2.45 Å
Na ×4 at 0.6843 0.2436 0.8106; neighbours 2 F at 2.34–2.38 Å, 5 O at 2.34–3.05 Å
Na ×4 at 0.0992 0.7432 0.0044; neighbours 4 O at 2.29–2.44 Å, 2 F at 2.29–2.33 Å
Ca ×2 at 0.5827 0.0000 0.2095; neighbours 5 O at 2.23–3.11 Å, 2 F at 2.32–2.51 Å
Ca ×2 at 0.3042 0.0000 0.4028; neighbours 5 O at 2.29–2.81 Å, 2 F at 2.33–2.50 Å
Ca ×2 at 0.6842 0.0000 0.6080; neighbours 2 F at 2.29–2.32 Å, 4 O at 2.30–2.34 Å
Ca ×2 at 0.4534 0.0000 0.8107; neighbours 2 F at 2.30 Å, 5 O at 2.31–3.13 Å
Ca ×2 at 0.3340 0.5000 0.0169; neighbours 5 O at 2.32–2.60 Å, 2 F at 2.35 Å
P ×2 at 0.5644 0.5000 0.1937; neighbours 4 O at 1.53–1.55 Å
P ×2 at 0.7018 0.5000 0.5995; neighbours 4 O at 1.54–1.55 Å
P ×2 at 0.8405 0.5000 0.9973; neighbours 4 O at 1.54 Å
P ×2 at 0.2981 0.5000 0.4126; neighbours 4 O at 1.51–1.55 Å
P ×2 at 0.4307 0.5000 0.8000; neighbours 4 O at 1.54 Å
O ×2 at 0.0441 0.0000 0.0795; neighbours 1 P at 1.54 Å, 2 Na at 2.29 Å, 1 Ca at 2.44 Å
O ×2 at 0.6677 0.5000 0.4833; neighbours 1 P at 1.55 Å, 1 Ca at 2.29 Å, 2 Na at 2.34 Å
O ×2 at 0.8047 0.5000 0.8816; neighbours 1 P at 1.55 Å, 1 Ca at 2.33 Å, 2 Na at 2.34 Å
O ×4 at 0.2936 0.1802 0.0339; neighbours 1 P at 1.54 Å, 1 Ca at 2.32 Å, 3 Na at 2.34–3.05 Å
O ×2 at 0.4729 0.0000 0.0386; neighbours 1 P at 1.54 Å, 2 Ca at 2.36–3.13 Å, 2 Na at 2.44 Å
O ×4 at 0.3675 0.3172 0.4527; neighbours 1 P at 1.54 Å, 2 Na at 2.27–2.41 Å, 1 Ca at 2.38 Å
O ×2 at 0.6856 0.0000 0.4417; neighbours 1 P at 1.55 Å, 2 Ca at 2.34–3.11 Å, 2 Na at 2.41 Å
O ×4 at 0.6522 0.3197 0.6335; neighbours 1 P at 1.54 Å, 1 Ca at 2.32 Å, 3 Na at 2.36–3.00 Å
O ×2 at 0.3338 0.0000 0.6438; neighbours 1 P at 1.54 Å, 1 Ca at 2.35 Å, 2 Na at 2.40 Å
O ×4 at 0.5050 0.3195 0.8327; neighbours 1 P at 1.54 Å, 1 Ca at 2.31 Å, 3 Na at 2.37–2.96 Å
O ×2 at 0.8324 0.0000 0.8471; neighbours 1 P at 1.54 Å, 1 Ca at 2.38 Å, 2 Na at 2.42 Å
O ×4 at 0.1349 0.8236 0.2444; neighbours 1 P at 1.55 Å, 2 Ca at 2.36–2.81 Å, 2 Na at 2.46–2.98 Å
O ×2 at 0.4453 0.5000 0.2076; neighbours 1 P at 1.53 Å, 2 Na at 2.31 Å, 1 Ca at 2.60 Å
O ×2 at 0.2687 0.5000 0.2997; neighbours 1 P at 1.51 Å, 1 Ca at 2.23 Å, 2 Na at 2.27 Å
O ×2 at 0.3796 0.5000 0.6846; neighbours 1 P at 1.54 Å, 1 Ca at 2.30 Å, 2 Na at 2.37 Å
F ×2 at 0.4220 0.0000 0.2852; neighbours 4 Na at 2.38–2.61 Å, 2 Ca at 2.50 Å
F ×2 at 0.4952 0.0000 0.5049; neighbours 2 Ca at 2.32–2.33 Å, 4 Na at 2.33–2.45 Å
F ×2 at 0.5737 0.0000 0.7130; neighbours 2 Ca at 2.29 Å, 4 Na at 2.34–2.37 Å
F ×2 at 0.6423 0.0000 0.9126; neighbours 4 Na at 2.29–2.38 Å, 2 Ca at 2.31–2.35 Å
F ×2 at 0.2008 0.5000 0.1077; neighbours 4 Na at 2.27–2.33 Å, 2 Ca at 2.32–2.36 Å
Volume 114.0 Å³ per formula unit, formation energy -617 kcal/mol

ZnH22C5N18O17
Space group P-1 (No. 2), 126 atoms in the conventional cell
Cell: a = 9.048 Å, b = 11.439 Å, c = 12.426 Å, α = 100.83 °, β = 99.50 °, γ = 107.12 °
Zn: neighbours 3 O at 2.05–2.12 Å, 3 N at 2.15–2.18 Å
H: neighbours 0 to 1 N at 1.01–1.02 Å, 0 to 1 O at 0.97 Å
C: neighbours 0 to 1 O at 1.26 Å, 2 to 3 N at 1.33–1.46 Å
N: neighbours 0 to 2 H at 1.01–1.02 Å, 0 to 1 C at 1.33–1.46 Å, 0 to 1 N at 1.40 Å, 0 to 1 Zn at 2.15–2.18 Å, 0 to 2 O at 1.22–1.25 Å
O: neighbours 0 to 1 C at 1.26 Å, 0 to 1 Zn at 2.05–2.12 Å, 0 to 1 N at 1.22–1.25 Å, 0 to 2 H at 0.97 Å
Volume 586.7 Å³ per formula unit, formation energy -406 kcal/mol